Isostructural Li4Fe3EO8, E = Ti, V, Cr, Co and Cu, R-3m (No. 166) (calculated, ±0.03 eV per atom)

- Li4Fe3TiO8: a 5.870 Å, c 14.435 Å, volume per formula unit 143.6 Å³, E–O distance 1.98 Å, formation energy -35.56 eV per formula unit
- Li4Fe3VO8: a 5.850 Å, c 14.415 Å, volume per formula unit 142.4 Å³, E–O distance 2.00 Å, formation energy -33.63 eV per formula unit
- Li4Fe3CrO8: a 5.845 Å, c 14.378 Å, volume per formula unit 141.8 Å³, E–O distance 2.00 Å, formation energy -33.16 eV per formula unit
- Li4Fe3CoO8: a 5.791 Å, c 14.336 Å, volume per formula unit 138.8 Å³, E–O distance 1.95 Å, formation energy -30.27 eV per formula unit
- Li4Fe3CuO8: a 5.836 Å, c 14.374 Å, volume per formula unit 141.3 Å³, E–O distance 2.01 Å, formation energy -28.24 eV per formula unit